Crystal structures of AgGaS2 (computed, ±0.6 kcal/mol)

a) Cc, 84.8 Å³ per formula unit, relative energy 0.0 kcal/mol; a = 8.096 Å, b = 8.098 Å, c = 6.563 Å, β = 128.0 °
   Ga (0.006, 0.625, 0.994): 4 S at 2.28 Å
   Ag (0.005, 0.123, 0.994): 4 S at 2.54 Å
   S (0.111, 0.606, 0.743): 2 Ga at 2.28 Å, 2 Ag at 2.54 Å
   S (0.651, 0.355, 0.245): 2 Ga at 2.28 Å, 2 Ag at 2.54 Å
b) I-42d, 84.8 Å³ per formula unit, relative energy 0.0 kcal/mol; a = 5.730 Å, c = 10.334 Å
   Ga (0.000, 0.000, 0.500): 4 S at 2.28 Å
   Ag (0.500, 0.500, 0.500): 4 S at 2.54 Å
   S (0.250, 0.789, 0.375): 2 Ga at 2.28 Å, 2 Ag at 2.54 Å
c) R3m, 74.9 Å³ per formula unit, relative energy 15.2 kcal/mol; a = 3.551 Å, c = 20.580 Å
   Ga (0.333, 0.667, 0.668): 6 S at 2.40–2.50 Å
   Ag (0.000, 0.000, 0.846): 4 S at 2.40–2.71 Å
   S (0.000, 0.000, 0.729): 3 Ga at 2.40 Å, 1 Ag at 2.40 Å
   S (0.333, 0.667, 0.932): 3 Ga at 2.50 Å, 3 Ag at 2.71 Å


Crystal structures of AgGaP2Se6 (±6 kJ/mol)

1) Pbca, 252.3 Å³ per formula unit, energy above the lowest 0.0 kJ/mol
   Ga: 4 Se at 2.40–2.46 Å
   Ag: 4 Se at 2.58–2.95 Å
   P: 3 Se at 2.14–2.23 Å, 1 P at 2.27 Å
   Se: 1 P at 2.14–2.23 Å, 0 to 1 Ga at 2.40–2.46 Å, 0 to 2 Ag at 2.58–2.95 Å

2) P-31c, 230.8 Å³ per formula unit, energy above the lowest 6.2 kJ/mol
   Ga: 6 Se at 2.61 Å
   Ag: 6 Se at 2.84 Å
   P: 3 Se at 2.19 Å, 1 P at 2.22 Å
   Se: 1 P at 2.19 Å, 1 Ga at 2.61 Å, 1 Ag at 2.84 Å


Crystal structures of Ag3Ga (±7 meV/atom)

a) Pm-3m, 65.8 Å³ per formula unit, energy above the lowest 7 meV/atom; a = 4.036 Å
   Ga (0.000, 0.000, 0.000): 12 Ag at 2.85 Å
   Ag (0.500, 0.000, 0.500): 8 Ag at 2.85 Å, 4 Ga at 2.85 Å

b) P-6m2, 66.3 Å³ per formula unit, energy above the lowest 2 meV/atom; a = 2.901 Å, c = 9.096 Å
   Ga (0.333, 0.667, 0.500): 6 Ag at 2.77 Å, 6 Ga at 2.90 Å
   Ag (0.333, 0.667, 0.000): 12 Ag at 2.87–2.90 Å
   Ag (0.000, 0.000, 0.743): 3 Ga at 2.77 Å, 9 Ag at 2.87–2.90 Å

c) P6_3/mmc, 65.6 Å³ per formula unit, energy above the lowest 0 meV/atom; a = 5.722 Å, c = 4.631 Å
   Ga (0.667, 0.333, 0.250): 12 Ag at 2.84–2.86 Å
   Ag (0.336, 0.168, 0.750): 4 Ga at 2.84–2.86 Å, 8 Ag at 2.84–2.88 Å


K2AgGaM6 in Fm-3m (No. 225): M = F, Cl, Br and I (±0.7 kcal/mol per atom)

compound,a (Å),volume per formula unit (Å³),M–Ga distance (Å),energy of formation (kcal/mol)
K2AgGaF6,8.469,151.8,1.88,-618
K2AgGaCl6,9.999,249.9,2.35,-363
K2AgGaBr6,10.562,294.6,2.51,-282
K2AgGaI6,11.406,371.0,2.76,-196


Crystal structures of Li2AgGa (±3 kJ/mol)

A) F-43m, 60.2 Å³ per formula unit, energy above the lowest 0.0 kJ/mol
   Li: 4 Ga at 2.69 Å, 4 Li at 2.69 Å, 6 Ag at 3.11 Å
   Li: 4 Ag at 2.69 Å, 4 Li at 2.69 Å, 6 Ga at 3.11 Å
   Ga: 10 Li at 2.69–3.11 Å, 4 Ag at 2.69 Å
   Ag: 10 Li at 2.69–3.11 Å, 4 Ga at 2.69 Å

B) I4/mmm, 61.3 Å³ per formula unit, energy above the lowest 28.3 kJ/mol
   Li: 4 Ga at 2.78 Å, 4 Ag at 2.78 Å, 4 Li at 2.81 Å
   Ga: 8 Li at 2.78 Å, 4 Ag at 2.81 Å
   Ag: 8 Li at 2.78 Å, 4 Ga at 2.81 Å


Crystal structures of AgGaSnSe4 (±5 kJ/mol)

A) I-4, 182.9 Å³ per formula unit, relative energy 0.6 kJ/mol; a = 5.831 Å, c = 10.761 Å
   Ga (0.500, 0.500, 0.500): 4 Se at 2.42 Å
   Ag (0.500, 0.000, 0.750): 4 Se at 2.63 Å
   Sn (0.000, 0.500, 0.750): 4 Se at 2.53 Å
   Se (0.251, 0.266, 0.894): 1 Ga at 2.42 Å, 1 Sn at 2.53 Å, 1 Ag at 2.63 Å
B) I-4, 181.8 Å³ per formula unit, relative energy 0.0 kJ/mol; a = 5.803 Å, c = 10.796 Å
   Ga (0.000, 0.000, 0.500): 4 Se at 2.41 Å
   Ag (0.500, 0.500, 0.500): 4 Se at 2.63 Å
   Sn (0.000, 0.500, 0.750): 4 Se at 2.54 Å
   Se (0.253, 0.785, 0.634): 1 Ga at 2.41 Å, 1 Sn at 2.54 Å, 1 Ag at 2.63 Å


LAgGe in P-62m (No. 189): L = Sm, Er, Yb and Lu (±5 kJ/mol per atom)

| compound | a (Å) | c (Å) | volume per formula unit (Å³) | L–Ge distance (Å) | energy of formation (kJ/mol) |
| --- | --- | --- | --- | --- | --- |
| SmAgGe | 7.173 | 4.252 | 63.2 | 2.99 | −203 |
| ErAgGe | 7.036 | 4.149 | 59.3 | 2.93 | −206 |
| YbAgGe | 7.043 | 4.190 | 60.0 | 2.96 | −147 |
| LuAgGe | 6.977 | 4.114 | 57.8 | 2.91 | −193 |


Relaxed crystal structures (±0.7 kcal/mol per atom)

Ag9Ge2IO8
Space group C2/m (No. 12), 40 atoms in the conventional cell
Cell: a = 17.365 Å, b = 7.063 Å, c = 5.585 Å, β = 105.80 °
Ag ×4 at 0.3505 0.5000 0.7808; neighbours 3 O at 2.22–2.33 Å, 1 I at 3.38 Å
Ag ×4 at 0.5000 0.2154 0.0000; neighbours 2 O at 2.11 Å, 2 I at 3.44 Å
Ag ×8 at 0.1745 0.2209 0.7887; neighbours 3 O at 2.21–2.37 Å, 1 I at 3.40 Å
Ag ×2 at 0.0000 0.5000 0.5000; neighbours 2 O at 2.14 Å, 2 I at 3.53 Å
Ge ×4 at 0.3379 0.0000 0.7046; neighbours 4 O at 1.74–1.76 Å
I ×2 at 0.0000 0.0000 0.5000; neighbours 12 Ag at 3.38–3.53 Å
O ×4 at 0.2662 0.5000 0.3767; neighbours 1 Ge at 1.74 Å, 3 Ag at 2.21–2.33 Å
O ×8 at 0.3738 0.1994 0.8902; neighbours 1 Ge at 1.76 Å, 3 Ag at 2.11–2.25 Å
O ×4 at 0.1271 0.5000 0.5603; neighbours 1 Ge at 1.75 Å, 3 Ag at 2.14–2.37 Å
Volume 329.5 Å³ per formula unit, formation energy -329 kcal/mol

Ag2In2GeS6
Space group Cc (No. 9), 44 atoms in the conventional cell
Cell: a = 11.522 Å, b = 9.549 Å, c = 10.351 Å, β = 118.46 °
In ×4 at 0.6287 0.8922 0.4932; neighbours 4 S at 2.49–3.46 Å, 1 In at 2.77 Å
In ×4 at 0.7591 0.8997 0.1980; neighbours 4 S at 2.53–3.39 Å, 1 In at 2.77 Å
Ag ×4 at 0.5641 0.5175 0.1813; neighbours 4 S at 2.53–2.84 Å
Ag ×4 at 0.3908 0.8225 0.0442; neighbours 5 S at 2.57–3.22 Å
Ge ×4 at 0.2840 0.7673 0.3685; neighbours 4 S at 2.17–2.32 Å
S ×4 at 0.1229 0.8420 0.4267; neighbours 1 S at 2.09 Å, 1 Ge at 2.32 Å, 1 Ag at 2.84 Å, 1 In at 3.39 Å
S ×4 at 0.6111 0.7669 0.2738; neighbours 2 In at 2.49–2.53 Å, 3 Ag at 2.53–3.22 Å
S ×4 at 0.8640 0.0550 0.4285; neighbours 1 Ge at 2.19 Å, 2 In at 2.57–3.46 Å, 1 Ag at 2.63 Å
S ×4 at 0.9476 0.7267 0.3306; neighbours 1 S at 2.09 Å, 1 In at 2.55 Å, 1 Ag at 2.63 Å
S ×4 at 0.7194 0.6668 0.6406; neighbours 1 Ge at 2.20 Å, 1 In at 2.56 Å, 2 Ag at 2.60–2.68 Å
S ×4 at 0.9276 0.4133 0.5226; neighbours 1 Ge at 2.17 Å, 1 In at 2.49 Å, 1 Ag at 2.59 Å
Volume 250.3 Å³ per formula unit, formation energy -80 kcal/mol

Ag2In2GeS6
Space group Cc (No. 9), 44 atoms in the conventional cell
Cell: a = 12.193 Å, b = 7.185 Å, c = 12.152 Å, β = 109.65 °
In ×4 at 0.5825 0.0916 0.4400; neighbours 4 S at 2.46–2.50 Å
In ×4 at 0.7653 0.0658 0.2441; neighbours 4 S at 2.46–2.49 Å
Ag ×4 at 0.1041 0.0871 0.2435; neighbours 4 S at 2.54–2.69 Å
Ag ×4 at 0.4026 0.7890 0.5910; neighbours 4 S at 2.56–2.74 Å
Ge ×4 at 0.3304 0.7367 0.9993; neighbours 4 S at 2.19–2.21 Å
S ×4 at 0.7096 0.7767 0.1276; neighbours 2 In at 2.47 Å, 2 Ag at 2.58 Å
S ×4 at 0.6405 0.7571 0.4497; neighbours 1 Ge at 2.19 Å, 1 In at 2.50 Å, 1 Ag at 2.69 Å
S ×4 at 0.5953 0.2356 0.2610; neighbours 2 In at 2.46 Å, 2 Ag at 2.54–2.56 Å
S ×4 at 0.4040 0.7637 0.1899; neighbours 1 Ge at 2.19 Å, 1 In at 2.46 Å, 1 Ag at 2.63 Å
S ×4 at 0.3790 0.0155 0.4189; neighbours 1 Ge at 2.21 Å, 1 In at 2.47 Å, 1 Ag at 2.59 Å
S ×4 at 0.9070 0.0051 0.4424; neighbours 1 Ge at 2.19 Å, 1 In at 2.49 Å, 1 Ag at 2.74 Å
Volume 250.6 Å³ per formula unit, formation energy -137 kcal/mol